MnZrN2 polymorphs (computed, machine-learned potential, ±0.6 kcal/mol)

A) Pnma, 53.4 Å³ per formula unit, relative energy 3.7 kcal/mol
   Zr: 5 N at 2.08–2.24 Å
   Mn: 5 N at 2.14–2.24 Å
   N: 3 Zr at 2.12–2.24 Å, 2 Mn at 2.20–2.23 Å
   N: 2 Zr at 2.08–2.10 Å, 3 Mn at 2.14–2.24 Å

B) R-3m, 46.5 Å³ per formula unit, relative energy 0.0 kcal/mol
   Zr: 6 N at 2.22 Å
   Mn: 6 N at 2.32 Å
   N: 3 Zr at 2.22 Å, 3 Mn at 2.32 Å